## Mixtures of solids and their lowest-energy products at 0 K (calculated)

Be3N2 + Ga: no products of lower energy found
ThS2 + Mg ⟶ MgS + ThS   -62 ± 30 kJ/mol
ErCl3 + CaCl2: no products of lower energy found
ScF3 + SnF4: no products of lower energy found